## Crystal structures of MgCeTi2O6 (computed, ±7 meV/atom)

1) Cm, 122.7 Å³ per formula unit, energy above the lowest 0 meV/atom
   Ce: 8 O at 2.24–3.23 Å
   Mg: 5 O at 2.00–2.08 Å
   Ti: 6 O at 1.80–2.45 Å
   O: 1 to 3 Ti at 1.80–2.45 Å, 0 to 3 Ce at 2.24–3.23 Å, 0 to 2 Mg at 2.00–2.08 Å
2) Cm, 135.5 Å³ per formula unit, energy above the lowest 28 meV/atom
   Ce: 6 O at 2.33–2.45 Å
   Mg: 6 O at 1.97–2.43 Å
   Ti: 5 O at 1.77–2.07 Å
   O: 1 to 3 Ti at 1.77–2.07 Å, 0 to 2 Mg at 1.97–2.43 Å, 0 to 2 Ce at 2.33–2.45 Å

## Crystal structures of MgCeZr7O16 (±16 kJ/mol)

a) Pmm2, 297.2 Å³ per formula unit, energy above the lowest 12.9 kJ/mol
   Ce: 8 O at 2.25–2.89 Å
   Mg: 6 O at 1.93–2.10 Å
   Zr: 6 to 8 O at 1.97–2.70 Å
   O: 0 to 1 Mg at 1.93–2.10 Å, 1 to 4 Zr at 1.97–2.70 Å, 0 to 1 Ce at 2.25–2.89 Å
b) P-4m2, 292.7 Å³ per formula unit, energy above the lowest 159.0 kJ/mol
   Ce: 8 O at 2.36–2.45 Å
   Mg: 4 O at 1.91 Å
   Zr: 8 O at 1.99–2.66 Å
   O: 3 to 4 Zr at 1.99–2.66 Å, 0 to 1 Ce at 2.36–2.45 Å, 0 to 1 Mg at 1.91 Å
c) P1, 299.4 Å³ per formula unit, energy above the lowest 0.0 kJ/mol
   Ce: 8 O at 2.29–3.24 Å
   Mg: 6 O at 1.97–2.04 Å
   Zr: 6 to 7 O at 1.98–2.54 Å
   O: 0 to 1 Mg at 1.97–2.04 Å, 2 to 4 Zr at 1.98–2.54 Å, 0 to 1 Ce at 2.29–3.24 Å